# Crystal structures (computed, machine-learned potential, ±0.03 eV/atom)

Bi13O20
Space group I23 (No. 197), 66 atoms in the conventional cell
Cell: a = 10.215 Å
Bi ×24 at 0.8213 0.6764 0.5159
Bi ×2 at 0.5000 0.5000 0.5000
O ×24 at 0.3654 0.9896 0.2540
O ×8 at 0.1185 0.8815 0.1185
O ×8 at 0.8132 0.8132 0.1868
Volume 533.0 Å³ per formula unit, formation energy -1.150 eV/atom

BiO2
Space group Pmc2_1 (No. 26), 24 atoms in the conventional cell
Cell: a = 3.350 Å, b = 10.211 Å, c = 10.158 Å
Bi ×2 at 0.5000 0.1190 0.3755
Bi ×2 at 0.0000 0.7556 0.1480
Bi ×2 at 0.0000 0.8281 0.5458
Bi ×2 at 0.5000 0.5431 0.4645
O ×2 at 0.5000 0.2552 0.9099
O ×2 at 0.0000 0.3831 0.0809
O ×2 at 0.5000 0.6179 0.0926
O ×2 at 0.0000 0.0063 0.8337
O ×2 at 0.5000 0.0891 0.5780
O ×2 at 0.0000 0.2406 0.4319
O ×2 at 0.0000 0.4935 0.8427
O ×2 at 0.5000 0.2011 0.1965
Volume 43.4 Å³ per formula unit, formation energy -0.874 eV/atom